## Crystal structures (computed, from a machine-learned potential, ±1.2 kcal/mol per atom)

CuRh2Se4
Space group Fd-3m (No. 227), 56 atoms in the conventional cell, origin choice 2
Cell: a = 10.229 Å
Cu ×8 at 0.6250 0.6250 0.6250; neighbours 4 Se at 2.38 Å
Rh ×16 at 0.2500 0.5000 0.7500; neighbours 6 Se at 2.47 Å
Se ×32 at 0.0094 0.5094 0.7406; neighbours 1 Cu at 2.38 Å, 3 Rh at 2.47 Å
Volume 133.8 Å³ per formula unit, formation energy -74 kcal/mol

YAuSn
Space group P6_3mc (No. 186), 6 atoms in the conventional cell
Cell: a = 4.613 Å, c = 7.346 Å
Y ×2 at 0.0000 0.0000 0.7501; neighbours 6 Au at 2.97–3.55 Å, 6 Sn at 3.12–3.36 Å, 8 Y at 3.67–4.61 Å
Sn ×2 at 0.3333 0.6667 0.9718; neighbours 4 Au at 2.76–2.95 Å, 6 Y at 3.12–3.36 Å
Au ×2 at 0.6667 0.3333 0.0704; neighbours 4 Sn at 2.76–2.95 Å, 6 Y at 2.97–3.55 Å
Volume 67.7 Å³ per formula unit, formation energy -64 kcal/mol

Na3LaMn3As3O15
Space group P6_3/m (No. 176), 50 atoms in the conventional cell
Cell: a = 11.136 Å, c = 6.033 Å
Na ×6 at 0.7421 0.9016 0.2500; neighbours 8 O at 2.28–3.03 Å
La ×2 at 0.6667 0.3333 0.7500; neighbours 9 O at 2.52–2.57 Å
Mn ×6 at 0.5000 0.0000 0.0000; neighbours 6 O at 1.88–2.13 Å
As ×6 at 0.3963 0.1821 0.2500; neighbours 4 O at 1.65–1.70 Å
O ×6 at 0.6122 0.0847 0.7500; neighbours 2 Mn at 1.88 Å, 1 La at 2.52 Å, 1 Na at 2.90 Å
O ×12 at 0.4778 0.1684 0.0214; neighbours 1 As at 1.70 Å, 1 Mn at 2.01 Å, 1 La at 2.57 Å, 1 Na at 2.72 Å
O ×6 at 0.4203 0.3437 0.2500; neighbours 1 As at 1.68 Å, 2 Mn at 2.13 Å, 1 Na at 2.56 Å
O ×6 at 0.2266 0.0764 0.2500; neighbours 1 As at 1.65 Å, 4 Na at 2.28–3.03 Å
Volume 324.0 Å³ per formula unit, formation energy -1242 kcal/mol

LiFeHP2O7
Space group P-1 (No. 2), 24 atoms in the conventional cell
Cell: a = 6.327 Å, b = 6.419 Å, c = 6.547 Å, α = 87.47 °, β = 69.80 °, γ = 81.60 °
Li ×2 at 0.2168 0.8980 0.8508; neighbours 4 O at 1.95–2.40 Å
Fe ×2 at 0.1026 0.6502 0.2792; neighbours 6 O at 2.00–2.23 Å
P ×2 at 0.7796 0.8426 0.7658; neighbours 4 O at 1.50–1.57 Å
P ×2 at 0.6442 0.6047 0.1770; neighbours 4 O at 1.50–1.63 Å
H ×2 at 0.6481 0.8444 0.5070; neighbours 1 O at 1.01 Å
O ×2 at 0.6078 0.9259 0.6462; neighbours 1 H at 1.01 Å, 1 P at 1.57 Å, 1 Li at 2.40 Å
O ×2 at 0.1162 0.9836 0.1728; neighbours 1 P at 1.51 Å, 2 Li at 2.06–2.19 Å, 1 Fe at 2.23 Å
O ×2 at 0.6142 0.7577 0.9808; neighbours 2 P at 1.57–1.63 Å
O ×2 at 0.7753 0.7245 0.2781; neighbours 1 P at 1.53 Å, 1 Fe at 2.06 Å
O ×2 at 0.9509 0.6691 0.6335; neighbours 1 P at 1.50 Å, 2 Fe at 2.15–2.18 Å
O ×2 at 0.4037 0.5966 0.3213; neighbours 1 P at 1.50 Å, 1 Fe at 2.00 Å
O ×2 at 0.2254 0.6012 0.9303; neighbours 1 P at 1.51 Å, 1 Li at 1.95 Å, 1 Fe at 2.16 Å
Volume 123.4 Å³ per formula unit, formation energy -620 kcal/mol

---

## Crystal structure

### SmFeP
Space group P4/nmm (No. 129), 6 atoms in the conventional cell, origin choice 2
Cell: a = 3.859 Å, c = 6.838 Å
Sm ×2 at 0.2500 0.2500 0.6745; neighbours 6 P at 2.91–3.45 Å, 4 Fe at 2.95 Å, 8 Sm at 3.62–3.86 Å
Fe ×2 at 0.7500 0.2500 0.0000; neighbours 4 P at 2.29 Å, 4 Fe at 2.73 Å, 4 Sm at 2.95 Å
P ×2 at 0.2500 0.2500 0.1795; neighbours 4 Fe at 2.29 Å, 6 Sm at 2.91–3.45 Å
Volume 50.9 Å³ per formula unit, formation energy -67 kcal/mol